Crystal structures (calculated, ±0.05 eV/atom)

Zn2MnN2
Space group C2/m (No. 12), 20 atoms in the conventional cell
Cell: a = 11.493 Å, b = 3.469 Å, c = 7.534 Å, β = 119.89 °
Mn ×4 at 0.8659 0.5000 0.8950; neighbours 3 N at 1.97–2.08 Å, 1 Mn at 2.67 Å
Zn ×4 at 0.6524 0.0000 0.4889; neighbours 4 N at 1.98–2.35 Å
Zn ×4 at 0.5801 0.5000 0.7597; neighbours 3 N at 1.97–2.01 Å
N ×4 at 0.6953 0.5000 0.6342; neighbours 1 Mn at 1.97 Å, 4 Zn at 1.97–2.35 Å
N ×4 at 0.4898 0.0000 0.1939; neighbours 2 Mn at 1.97–2.08 Å, 3 Zn at 2.01–2.07 Å
Volume 65.1 Å³ per formula unit, formation energy -0.069 eV/atom

---

CdClO
Space group P6_3mc (No. 186), 6 atoms in the conventional cell
Cell: a = 3.827 Å, c = 8.964 Å
Cd ×2 at 0.3333 0.6667 0.5241; neighbours 3 O at 2.26 Å, 4 Cl at 2.77–2.81 Å
Cl ×2 at 0.3333 0.6667 0.8376; neighbours 4 Cd at 2.77–2.81 Å
O ×2 at 0.0000 0.0000 0.5753; neighbours 3 Cd at 2.26 Å
Volume 56.9 Å³ per formula unit, formation energy -0.676 eV/atom
Same arrangement of atoms: SrClO, CaClO